# Crystal structure (calculated, from a machine-learned potential, ±0.03 eV per atom)

Co4Cu3Ni2Se12
Space group C2/m (No. 12), 84 atoms in the conventional cell
Cell: a = 12.191 Å, b = 7.022 Å, c = 17.378 Å, β = 90.19 °
Co ×4 at 0.3339 0.5000 0.1666
Co ×4 at 0.2500 0.7500 0.5000
Co ×8 at 0.0839 0.2498 0.1664
Cu ×4 at 0.1667 0.5000 0.9598
Cu ×4 at 0.0008 0.0000 0.6266
Cu ×4 at 0.3349 0.0000 0.2930
Ni ×4 at 0.3327 0.0000 0.6672
Ni ×2 at 0.0000 0.0000 0.0000
Ni ×2 at 0.0000 0.5000 0.5000
Se ×4 at 0.3484 0.5000 0.9115
Se ×4 at 0.1819 0.0000 0.5781
Se ×4 at 0.0163 0.5000 0.2441
Se ×4 at 0.4992 0.5000 0.7626
Se ×4 at 0.3314 0.0000 0.4290
Se ×4 at 0.1670 0.5000 0.0955
Se ×8 at 0.0753 0.7733 0.9114
Se ×8 at 0.4076 0.7720 0.5789
Se ×8 at 0.2429 0.2736 0.2447
Volume 371.9 Å³ per formula unit, formation energy -8.45 eV per formula unit

* * *

# Crystal structures (±1.2 kcal/mol per atom)

### La6Zr8F47
Space group P1 (No. 1), 61 atoms in the conventional cell
Cell: a = 10.548 Å, b = 10.565 Å, c = 10.639 Å, α = 108.75 °, β = 109.70 °, γ = 108.95 °
La: neighbours 7 to 8 F at 2.29–2.58 Å
Zr: neighbours 6 to 7 F at 1.99–2.30 Å
F: neighbours 1 to 2 Zr at 1.99–2.30 Å, 1 La at 2.29–2.58 Å
Volume 923.9 Å³ per formula unit, formation energy -5650 kcal/mol

---

### Cs4GeP4Se12
Space group Pca2_1 (No. 29), 84 atoms in the conventional cell
Cell: a = 14.213 Å, b = 7.521 Å, c = 24.472 Å
Cs ×4 at 0.5361 0.2304 0.9414
Cs ×4 at 0.8775 0.2775 0.8348
Cs ×4 at 0.1804 0.2871 0.7075
Cs ×4 at 0.3256 0.3165 0.5681
Ge ×4 at 0.5767 0.1667 0.6334
P ×4 at 0.5998 0.2218 0.7785
P ×4 at 0.9539 0.7302 0.7454
P ×4 at 0.6061 0.3377 0.4988
P ×4 at 0.7052 0.1133 0.5183
Se ×4 at 0.6042 0.9722 0.8191
Se ×4 at 0.6343 0.4544 0.8244
Se ×4 at 0.6936 0.2166 0.7008
Se ×4 at 0.8589 0.7857 0.8100
Se ×4 at 0.9418 0.4811 0.7029
Se ×4 at 0.9444 0.9484 0.6801
Se ×4 at 0.5681 0.4397 0.5847
Se ×4 at 0.0183 0.2479 0.9584
Se ×4 at 0.3130 0.4621 0.9593
Se ×4 at 0.6041 0.9381 0.5694
Se ×4 at 0.7622 0.9871 0.9435
Se ×4 at 0.8158 0.1986 0.5717
Volume 654.0 Å³ per formula unit, formation energy -330 kcal/mol

---

### PdH16C4N10O2
Space group Pbca (No. 61), 132 atoms in the conventional cell
Cell: a = 6.749 Å, b = 7.102 Å, c = 22.478 Å
H ×8 at 0.1212 0.2036 0.5904
H ×8 at 0.1235 0.1485 0.9967
H ×8 at 0.3453 0.4490 0.7167
H ×8 at 0.1919 0.2703 0.8074
H ×8 at 0.3313 0.4283 0.9306
H ×8 at 0.4045 0.4612 0.8589
H ×8 at 0.4088 0.2022 0.7947
H ×8 at 0.2416 0.1400 0.6796
Pd ×4 at 0.0000 0.0000 0.5000
C ×8 at 0.0401 0.1817 0.9141
C ×8 at 0.4208 0.4627 0.6295
N ×8 at 0.4747 0.2800 0.6335
N ×8 at 0.0759 0.9958 0.9023
N ×8 at 0.1312 0.0430 0.6832
N ×8 at 0.0811 0.0687 0.5818
N ×8 at 0.0673 0.2463 0.9684
O ×8 at 0.3157 0.3052 0.7880
Volume 269.3 Å³ per formula unit, formation energy -229 kcal/mol

---

### SrTiF5
Space group P2_1/c (No. 14), 56 atoms in the conventional cell
Cell: a = 7.140 Å, b = 7.219 Å, c = 14.721 Å, β = 94.25 °
Sr ×4 at 0.0001 0.3494 0.1319
Sr ×4 at 0.6939 0.8423 0.0865
Ti ×4 at 0.4956 0.8791 0.3369
Ti ×4 at 0.1926 0.8223 0.1265
F ×4 at 0.3124 0.3013 0.0677
F ×4 at 0.3505 0.9197 0.0397
F ×4 at 0.9976 0.4858 0.6050
F ×4 at 0.0396 0.7005 0.2108
F ×4 at 0.3211 0.9613 0.2293
F ×4 at 0.0363 0.6719 0.0375
F ×4 at 0.3426 0.6679 0.3522
F ×4 at 0.6980 0.8508 0.2586
F ×4 at 0.6999 0.5002 0.0954
F ×4 at 0.4054 0.6430 0.1495
Volume 94.6 Å³ per formula unit, formation energy -628 kcal/mol